Reaction energies between solids at 0 K (computed)

2 NaCl + BeI2 → 2 NaI + BeCl2   −0.47 ± 0.05 eV
Na3N + YF3 → 3 NaF + YN   −4.62 ± 0.3 eV
3 K2S + 2 GaBr3 → 6 KBr + Ga2S3   −9.38 ± 0.4 eV

* * *

Na3GCl6, G = Ce, Pr, Gd, Tb, Tm and Lu, space group Fm-3m (No. 225) (±0.7 kcal/mol per atom)

| compound | a (Å) | G–Cl distance (Å) | formation energy from the elements (kcal/mol) |
| --- | --- | --- | --- |
| Na3CeCl6 | 10.705 | 2.70 | -495 |
| Na3PrCl6 | 10.657 | 2.69 | -493 |
| Na3GdCl6 | 10.535 | 2.63 | -497 |
| Na3TbCl6 | 10.499 | 2.61 | -499 |
| Na3TmCl6 | 10.404 | 2.57 | -503 |
| Na3LuCl6 | 10.358 | 2.55 | -502 |

* * *

Na2LiZCl6, Z = Ce, Nd, Sm, Eu, Gd, Tb, Er, Tm and Lu, space group Fm-3m (No. 225) (±0.03 eV/atom)

compound: Na2LiCeCl6, Na2LiNdCl6, Na2LiSmCl6, Na2LiEuCl6, Na2LiGdCl6, Na2LiTbCl6, Na2LiErCl6, Na2LiTmCl6, Na2LiLuCl6
a (Å): 10.349, 10.281, 10.224, 10.202, 10.181, 10.150, 10.079, 10.056, 10.016
volume per formula unit (Å³): 277.1, 271.7, 267.2, 265.4, 263.8, 261.4, 256.0, 254.2, 251.2
Z–Cl distance (Å): 2.70, 2.67, 2.64, 2.63, 2.62, 2.61, 2.57, 2.56, 2.54
formation energy from the elements (eV/atom): -2.163, -2.162, -2.168, -2.077, -2.172, -2.183, -2.205, -2.201, -2.196

* * *

Crystal structures (±3 kJ/mol per atom)

### NaLiCl2
Space group P4/mmm (No. 123), 4 atoms in the conventional cell
Cell: a = 3.789 Å, c = 5.353 Å
Na ×1 at 0.0000 0.0000 0.0000; neighbours 6 Cl at 2.68 Å
Li ×1 at 0.5000 0.5000 0.5000; neighbours 6 Cl at 2.68 Å
Cl ×1 at 0.5000 0.5000 0.0000; neighbours 2 Li at 2.68 Å, 4 Na at 2.68 Å
Cl ×1 at 0.0000 0.0000 0.5000; neighbours 2 Na at 2.68 Å, 4 Li at 2.68 Å
Volume 76.9 Å³ per formula unit, formation energy -808 kJ/mol
Same arrangement of atoms: CeThS2, CeGdN2, AgErSe2, CeUN2

---

### Na2LiCl3
Space group P4/mmm (No. 123), 24 atoms in the conventional cell
Cell: a = 5.444 Å, c = 16.264 Å
Na ×4 at 0.0000 0.5000 0.6645; neighbours 6 Cl at 2.68–2.73 Å
Na ×2 at 0.0000 0.5000 0.0000; neighbours 6 Cl at 2.72–2.74 Å
Na ×2 at 0.0000 0.0000 0.8300; neighbours 6 Cl at 2.72–2.82 Å
Li ×1 at 0.0000 0.0000 0.5000; neighbours 6 Cl at 2.55–2.72 Å
Li ×2 at 0.5000 0.5000 0.8311; neighbours 6 Cl at 2.65–2.75 Å
Li ×1 at 0.5000 0.5000 0.5000; neighbours 6 Cl at 2.72 Å
Cl ×2 at 0.0000 0.0000 0.6565; neighbours 1 Li at 2.55 Å, 5 Na at 2.73–2.82 Å
Cl ×1 at 0.0000 0.0000 0.0000; neighbours 6 Na at 2.72–2.77 Å
Cl ×2 at 0.5000 0.5000 0.6683; neighbours 2 Li at 2.65–2.74 Å, 4 Na at 2.72 Å
Cl ×1 at 0.5000 0.5000 0.0000; neighbours 4 Na at 2.72 Å, 2 Li at 2.75 Å
Cl ×4 at 0.0000 0.5000 0.8317; neighbours 4 Na at 2.72–2.74 Å, 2 Li at 2.72 Å
Cl ×2 at 0.0000 0.5000 0.5000; neighbours 2 Na at 2.68 Å, 4 Li at 2.72 Å
Volume 120.5 Å³ per formula unit, formation energy -1219 kJ/mol

---

### Na4LiCl5
Space group I4/m (No. 87), 20 atoms in the conventional cell
Cell: a = 8.659 Å, c = 5.509 Å
Na ×8 at 0.5972 0.2015 0.0000; neighbours 6 Cl at 2.72–2.84 Å
Li ×2 at 0.5000 0.5000 0.5000; neighbours 6 Cl at 2.62–2.75 Å
Cl ×8 at 0.7121 0.9067 0.0000; neighbours 1 Li at 2.62 Å, 5 Na at 2.74–2.84 Å
Cl ×2 at 0.0000 0.0000 0.5000; neighbours 4 Na at 2.72 Å, 2 Li at 2.75 Å
Volume 206.5 Å³ per formula unit, formation energy -2048 kJ/mol
Same arrangement of atoms: CaEu4O5, MnFe4O5, ZnNi4O5, LiNi4O5

---

### Na2LiNdCl6
Space group Fm-3m (No. 225), 40 atoms in the conventional cell
Cell: a = 10.281 Å
Na ×8 at 0.7500 0.2500 0.2500
Li ×4 at 0.5000 0.5000 0.5000; neighbours 6 Cl at 2.47 Å
Nd ×4 at 0.5000 0.5000 0.0000; neighbours 6 Cl at 2.67 Å
Cl ×24 at 0.7595 0.0000 0.5000; neighbours 1 Li at 2.47 Å, 1 Nd at 2.67 Å
Volume 271.7 Å³ per formula unit, formation energy -2086 kJ/mol
Same arrangement of atoms: Na2HgPdF6

---

### Na2LiPrCl6
Space group Fm-3m (No. 225), 40 atoms in the conventional cell
Cell: a = 10.312 Å
Na ×8 at 0.7500 0.7500 0.2500
Li ×4 at 0.0000 0.0000 0.0000; neighbours 6 Cl at 2.47 Å
Pr ×4 at 0.0000 0.0000 0.5000; neighbours 6 Cl at 2.68 Å
Cl ×24 at 0.7602 0.0000 0.0000; neighbours 1 Li at 2.47 Å, 1 Pr at 2.68 Å
Volume 274.1 Å³ per formula unit, formation energy -2079 kJ/mol

---

### Na2LiTlCl6
Space group Fm-3m (No. 225), 40 atoms in the conventional cell
Cell: a = 9.996 Å
Na ×8 at 0.2500 0.2500 0.7500
Li ×4 at 0.0000 0.5000 0.0000; neighbours 6 Cl at 2.47 Å
Tl ×4 at 0.5000 0.5000 0.0000; neighbours 6 Cl at 2.53 Å
Cl ×24 at 0.7532 0.5000 0.0000; neighbours 1 Li at 2.47 Å, 1 Tl at 2.53 Å
Volume 249.7 Å³ per formula unit, formation energy -1413 kJ/mol
Same arrangement of atoms: Na2LiNdCl6, Na2CuSbF6, Na2HgAlBr6

* * *

Formation energy in kJ/mol of A2NaXCl6, Fm-3m

| A \ X | La | Sm | Eu | Tb | Dy | Er |
| --- | --- | --- | --- | --- | --- | --- |
| K |  |  | -2182 |  | -2295 | -2305 |
| Rb | -2318 | -2322 | -2234 | -2335 |  |  |
| Cs | -2387 | -2387 | -2298 | -2398 | -2408 | -2416 |

* * *

Reaction energies between solids at 0 K

3 NaCl + Ag3N = Na3N + 3 AgCl
Formation energies (eV): NaCl -4.278; Ag3N 3.303; Na3N 0.818; AgCl -1.321.
ΔE = 1×(0.818) + 3×(-1.321) − 3×(-4.278) − 1×(3.303) ≈ 6.39 ± 0.3 eV

Rb2O + BeCl2 = 2 RbCl + BeO
Formation energies (eV): Rb2O -3.36; BeCl2 -5.19; RbCl -4.52; BeO -6.33.
ΔE = 2×(-4.52) + 1×(-6.33) − 1×(-3.36) − 1×(-5.19) = -6.82 ± 0.1 eV

Na2Te + Ag2S = Na2S + Ag2Te
Formation energies (eV): Na2Te -3.33; Ag2S -0.31; Na2S -3.85; Ag2Te -0.34.
ΔE = 1×(-3.85) + 1×(-0.34) − 1×(-3.33) − 1×(-0.31) = -0.55 ± 0.18 eV

* * *

Bond lengths by coordination number

bond,neighbours,"average length, median (Å)","average length, middle 80% (Å)",crystals,example
Ni–Cl,6,2.40,2.38–2.42,16,Ni3Cl4
Pd–Cl,6,2.31,2.29–2.48,8,Cs2PdCl6
Pt–Cl,6,2.32,2.29–2.35,19,PtH8N2Cl6

* * *

Polymorphs of NiCl (±0.3 kcal/mol)

1) P6_3mc, 37.6 Å³ per formula unit, relative energy 0.0 kcal/mol; a = 3.633 Å, c = 6.579 Å
   Ni (0.333, 0.667, 0.360): 4 Cl at 2.27–2.33 Å
   Cl (0.333, 0.667, 0.015): 4 Ni at 2.27–2.33 Å

2) Fm-3m, 31.8 Å³ per formula unit, relative energy 1.2 kcal/mol; a = 5.031 Å
   Ni (0.000, 0.500, 0.000): 6 Cl at 2.52 Å
   Cl (0.000, 0.000, 0.000): 6 Ni at 2.52 Å

* * *

Lowest-energy products of mixtures of solids, 0 K

NiCl2 + Eu → Ni + EuCl2   -513 ± 8 kJ/mol
9 P2O5 + 5 Bi → 3 P + 5 BiP3O9   -310 ± 80 kJ/mol
Ag2Te + Sc2Te3: no products of lower energy found
NbCl5 + WCl4: no products of lower energy found
2 HgSe + U → 2 Hg + USe2   -345 ± 18 kJ/mol
NiBr2 + Ba → Ni + BaBr2   -542 ± 8 kJ/mol
SiO2 + Ni: no products of lower energy found
3 CdTe + 2 Ce → 3 Cd + Ce2Te3   -544 ± 30 kJ/mol
Gd2S3 + Pr2S3: no products of lower energy found
ScI3 + AgI: no products of lower energy found

* * *

NiCl2 + Ag: no products of lower energy found
CsF + 2 HF → CsH2F3   -1.02 ± 0.19 eV
HfO2 + Pt: no products of lower energy found